Relaxed crystal structures (computed, machine-learned potential, ±0.03 eV/atom)

### Ba3SrSn4O12
Space group Pmmm (No. 47), 20 atoms in the conventional cell
Cell: a = 4.082 Å, b = 5.777 Å, c = 11.545 Å
Ba ×2 at 0.0000 0.0000 0.7482; neighbours 12 O at 2.87–2.91 Å
Ba ×1 at 0.0000 0.5000 0.0000; neighbours 12 O at 2.89–2.94 Å
Sr ×1 at 0.0000 0.5000 0.5000; neighbours 12 O at 2.83–2.89 Å
Sn ×1 at 0.5000 0.0000 0.0000; neighbours 6 O at 2.04 Å
Sn ×2 at 0.5000 0.5000 0.2520; neighbours 6 O at 2.03–2.05 Å
Sn ×1 at 0.5000 0.0000 0.5000; neighbours 6 O at 2.03 Å
O ×4 at 0.5000 0.2502 0.1258; neighbours 2 Sn at 2.05 Å, 4 Ba at 2.89 Å
O ×4 at 0.5000 0.7460 0.3779; neighbours 2 Sn at 2.03 Å, 2 Sr at 2.86 Å, 2 Ba at 2.90 Å
O ×1 at 0.0000 0.0000 0.0000; neighbours 2 Sn at 2.04 Å, 4 Ba at 2.89–2.91 Å
O ×2 at 0.0000 0.5000 0.2549; neighbours 2 Sn at 2.04 Å, 1 Sr at 2.83 Å, 3 Ba at 2.89–2.94 Å
O ×1 at 0.0000 0.0000 0.5000; neighbours 2 Sn at 2.04 Å, 2 Ba at 2.87 Å, 2 Sr at 2.89 Å
Volume 272.3 Å³ per formula unit, formation energy -2.589 eV/atom

### BaSr3Sn4O12
Space group Pm (No. 6), 20 atoms in the conventional cell
Cell: a = 5.715 Å, b = 8.068 Å, c = 5.729 Å, β = 90.28 °
Ba ×1 at 0.9911 0.0000 0.5035; neighbours 12 O at 2.66–3.22 Å
Sr ×1 at 0.4808 0.0000 0.9953; neighbours 12 O at 2.55–3.22 Å
Sr ×1 at 0.0187 0.5000 0.4962; neighbours 12 O at 2.54–3.28 Å
Sr ×1 at 0.5147 0.5000 0.9997; neighbours 12 O at 2.53–3.20 Å
Sn ×2 at 0.5015 0.7481 0.5001; neighbours 6 O at 2.03–2.06 Å
Sn ×2 at 0.9989 0.2523 0.9998; neighbours 6 O at 2.03–2.05 Å
O ×2 at 0.2704 0.7136 0.2297; neighbours 2 Sn at 2.05 Å, 3 Sr at 2.58–2.93 Å, 1 Ba at 3.22 Å
O ×2 at 0.7731 0.2798 0.2733; neighbours 2 Sn at 2.04 Å, 3 Sr at 2.60–3.22 Å, 1 Ba at 2.89 Å
O ×2 at 0.7216 0.2167 0.7785; neighbours 2 Sn at 2.04 Å, 3 Sr at 2.55–3.28 Å, 1 Ba at 2.82 Å
O ×2 at 0.2323 0.7660 0.7323; neighbours 2 Sn at 2.04 Å, 1 Ba at 2.68 Å, 3 Sr at 2.80–3.09 Å
O ×1 at 0.4937 0.0000 0.4402; neighbours 2 Sn at 2.06 Å, 2 Sr at 2.55–3.18 Å, 2 Ba at 2.86–2.90 Å
O ×1 at 0.0213 0.0000 0.0408; neighbours 2 Sn at 2.05 Å, 2 Sr at 2.64–3.10 Å, 2 Ba at 2.66–3.08 Å
O ×1 at 0.5062 0.5000 0.5588; neighbours 2 Sn at 2.03 Å, 4 Sr at 2.53–3.20 Å
O ×1 at 0.9777 0.5000 0.9383; neighbours 2 Sn at 2.03 Å, 4 Sr at 2.54–3.20 Å
Volume 264.2 Å³ per formula unit, formation energy -2.594 eV/atom